# Relaxed crystal structures (calculated, ±1.2 kcal/mol per atom)

### CoH18C4N7O8
Space group P2_1 (No. 4), 76 atoms in the conventional cell
Cell: a = 5.985 Å, b = 18.115 Å, c = 6.123 Å, β = 91.42 °
Co ×2 at 0.9646 0.4997 0.4820; neighbours 6 N at 1.93–1.95 Å
H ×2 at 0.5293 0.3210 0.2427; neighbours 1 C at 1.09 Å
H ×2 at 0.2518 0.7964 0.0697; neighbours 1 C at 1.09 Å
H ×2 at 0.7657 0.9832 0.8161; neighbours 1 N at 1.01 Å
H ×2 at 0.3898 0.1680 0.2241; neighbours 1 C at 1.09 Å
H ×2 at 0.1066 0.2067 0.9672; neighbours 1 C at 1.09 Å
H ×2 at 0.6543 0.2302 0.7300; neighbours 1 C at 1.09 Å
H ×2 at 0.5491 0.1405 0.9974; neighbours 1 C at 1.09 Å
H ×2 at 0.8380 0.7793 0.2233; neighbours 1 C at 1.09 Å
H ×2 at 0.8761 0.4490 0.8517; neighbours 1 N at 1.02 Å
H ×2 at 0.3305 0.3588 0.0510; neighbours 1 C at 1.09 Å
H ×2 at 0.7476 0.0673 0.7201; neighbours 1 N at 1.02 Å
H ×2 at 0.2850 0.0188 0.2065; neighbours 1 N at 1.01 Å
H ×2 at 0.4646 0.8204 0.2658; neighbours 1 C at 1.09 Å
H ×2 at 0.2439 0.2916 0.2441; neighbours 1 C at 1.09 Å
H ×2 at 0.7276 0.6892 0.2648; neighbours 1 C at 1.09 Å
H ×2 at 0.6693 0.2009 0.1998; neighbours 1 C at 1.09 Å
H ×2 at 0.6593 0.4386 0.6816; neighbours 1 N at 1.02 Å
H ×2 at 0.9504 0.0446 0.8957; neighbours 1 N at 1.02 Å
C ×2 at 0.3802 0.3101 0.1432; neighbours 3 H at 1.09 Å, 1 N at 1.49 Å
C ×2 at 0.4828 0.6851 0.8889; neighbours 3 H at 1.09 Å, 1 N at 1.49 Å
C ×2 at 0.7726 0.7299 0.1433; neighbours 3 H at 1.09 Å, 1 N at 1.49 Å
C ×2 at 0.6063 0.2761 0.8336; neighbours 3 H at 1.09 Å, 1 N at 1.49 Å
N ×2 at 0.2988 0.0444 0.6502; neighbours 2 O at 1.23 Å, 1 Co at 1.93 Å
N ×2 at 0.7723 0.9545 0.3856; neighbours 2 O at 1.23 Å, 1 Co at 1.93 Å
N ×2 at 0.7855 0.4733 0.7285; neighbours 3 H at 1.01 Å, 1 Co at 1.93 Å
N ×2 at 0.9715 0.0957 0.3861; neighbours 2 O at 1.23 Å, 1 Co at 1.95 Å
N ×2 at 0.4325 0.2501 0.9858; neighbours 4 C at 1.49 Å
N ×2 at 0.9015 0.4037 0.3519; neighbours 2 O at 1.23 Å, 1 Co at 1.95 Å
N ×2 at 0.8570 0.0268 0.7648; neighbours 3 H at 1.01 Å, 1 Co at 1.93 Å
O ×2 at 0.0917 0.8947 0.8480; neighbours 1 N at 1.24 Å
O ×2 at 0.5732 0.5808 0.4649; neighbours 1 N at 1.24 Å
O ×2 at 0.9948 0.1053 0.1878; neighbours 1 N at 1.24 Å
O ×2 at 0.9191 0.1482 0.5028; neighbours 1 N at 1.23 Å
O ×2 at 0.3381 0.0384 0.8476; neighbours 1 N at 1.23 Å
O ×2 at 0.3626 0.4220 0.4972; neighbours 1 N at 1.24 Å
O ×2 at 0.1366 0.8507 0.5278; neighbours 1 N at 1.23 Å
O ×2 at 0.2601 0.4562 0.8138; neighbours 1 N at 1.23 Å
Volume 331.8 Å³ per formula unit, formation energy −280 kcal/mol

### CoH9C4NO6
Space group Pnma (No. 62), 84 atoms in the conventional cell
Cell: a = 8.163 Å, b = 11.581 Å, c = 8.175 Å
Co ×4 at 0.0000 0.0000 0.5000; neighbours 6 O at 2.09–2.11 Å
H ×8 at 0.2895 0.0345 0.7128; neighbours 1 C at 1.09 Å
H ×4 at 0.0203 0.2500 0.4282; neighbours 1 C at 1.10 Å
H ×8 at 0.3584 0.3224 0.4856; neighbours 1 N at 1.04 Å
H ×4 at 0.4174 0.2500 0.6530; neighbours 1 N at 1.03 Å
H ×8 at 0.6530 0.3269 0.5194; neighbours 1 C at 1.09 Å
H ×4 at 0.5952 0.2500 0.3401; neighbours 1 C at 1.08 Å
C ×8 at 0.2193 0.9689 0.7790; neighbours 1 H at 1.09 Å, 2 O at 1.25 Å
C ×4 at 0.9930 0.2500 0.5595; neighbours 1 H at 1.10 Å, 2 O at 1.26 Å
C ×4 at 0.5928 0.2500 0.4726; neighbours 3 H at 1.08 Å, 1 N at 1.48 Å
N ×4 at 0.4202 0.2500 0.5276; neighbours 3 H at 1.03 Å, 1 C at 1.48 Å
O ×8 at 0.0955 0.9260 0.7125; neighbours 1 C at 1.25 Å, 1 Co at 2.09 Å
O ×8 at 0.2697 0.9408 0.9199; neighbours 1 C at 1.27 Å, 1 Co at 2.11 Å
O ×8 at 0.9774 0.1545 0.6311; neighbours 1 C at 1.26 Å, 1 Co at 2.09 Å
Volume 193.2 Å³ per formula unit, formation energy −388 kcal/mol